## Relaxed crystal structure (calculated, ±5 kJ/mol per atom)

### Nd3Rh2Ge2
Space group Pbcm (No. 57), 28 atoms in the conventional cell
Cell: a = 5.614 Å, b = 7.986 Å, c = 13.338 Å
Nd ×4 at 0.1372 0.2545 0.7500; neighbours 5 Ge at 3.03–3.34 Å, 4 Rh at 3.10 Å, 8 Nd at 3.59–4.28 Å
Nd ×8 at 0.6465 0.3946 0.5991; neighbours 4 Rh at 2.90–3.14 Å, 5 Ge at 3.06–3.33 Å, 8 Nd at 3.51–4.32 Å
Ge ×4 at 0.6406 0.1059 0.7500; neighbours 2 Rh at 2.55 Å, 7 Nd at 3.03–3.08 Å
Ge ×4 at 0.1502 0.2500 0.5000; neighbours 4 Rh at 2.60 Å, 8 Nd at 3.29–3.34 Å
Rh ×8 at 0.8752 0.0374 0.5911; neighbours 3 Ge at 2.55–2.60 Å, 1 Rh at 2.87 Å, 6 Nd at 2.90–3.14 Å
Volume 149.5 Å³ per formula unit, formation energy -643 kJ/mol